Relaxed crystal structures (computed, ±0.05 eV per atom)

Sr2Al17Ti5O38
Space group P-1 (No. 2), 124 atoms in the conventional cell
Cell: a = 9.711 Å, b = 11.003 Å, c = 12.568 Å, α = 64.08 °, β = 82.56 °, γ = 89.76 °
Sr: neighbours 12 O at 2.52–3.07 Å
Ti: neighbours 6 O at 1.81–2.23 Å
Al: neighbours 4 to 6 O at 1.74–2.09 Å
O: neighbours 0 to 2 Ti at 1.81–2.23 Å, 0 to 4 Al at 1.74–2.09 Å, 0 to 3 Sr at 2.52–3.07 Å
Volume 597.8 Å³ per formula unit, formation energy -211.27 eV per formula unit

ZrOsAs
Space group P-62m (No. 189), 9 atoms in the conventional cell
Cell: a = 6.556 Å, c = 3.933 Å
Zr ×3 at 0.0000 0.4179 0.5000
As ×2 at 0.3333 0.6667 0.0000
As ×1 at 0.0000 0.0000 0.5000
Os ×3 at 0.0000 0.7550 0.0000
Volume 48.8 Å³ per formula unit, formation energy -2.24 eV per formula unit

Relaxed crystal structures (±0.05 eV/atom)

### DyHg3
Space group P6_3/mmc (No. 194), 8 atoms in the conventional cell
Cell: a = 6.495 Å, c = 4.876 Å
Dy ×2 at 0.3333 0.6667 0.7500; neighbours 12 Hg at 3.09–3.25 Å, 6 Dy at 4.47 Å
Hg ×6 at 0.1642 0.3285 0.2500; neighbours 8 Hg at 3.06–3.29 Å, 4 Dy at 3.09–3.25 Å
Volume 89.1 Å³ per formula unit, formation energy −0.525 eV/atom
Same arrangement of atoms: LaGd3, TbCd3, LaTb3, NpAg3

### Rb2Si2Se5
Space group C2/c (No. 15), 72 atoms in the conventional cell
Cell: a = 15.752 Å, b = 15.732 Å, c = 9.286 Å, β = 106.29 °
Rb ×8 at 0.1558 0.1359 0.8819; neighbours 9 Se at 3.39–4.11 Å
Rb ×8 at 0.6341 0.9257 0.6271; neighbours 9 Se at 3.36–4.00 Å
Si ×8 at 0.4342 0.2041 0.8835; neighbours 4 Se at 2.17–2.30 Å
Si ×8 at 0.3948 0.3722 0.5970; neighbours 4 Se at 2.17–2.31 Å
Se ×8 at 0.4588 0.2851 0.4582; neighbours 2 Si at 2.29 Å, 3 Rb at 3.40–3.62 Å
Se ×8 at 0.3265 0.2861 0.7317; neighbours 2 Si at 2.28–2.31 Å, 3 Rb at 3.65–4.11 Å
Se ×4 at 0.5000 0.1155 0.7500; neighbours 2 Si at 2.30 Å, 4 Rb at 3.61–4.00 Å
Se ×8 at 0.6200 0.8744 0.9709; neighbours 1 Si at 2.17 Å, 5 Rb at 3.36–3.93 Å
Se ×8 at 0.7939 0.9468 0.4404; neighbours 1 Si at 2.17 Å, 4 Rb at 3.39–3.84 Å
Se ×4 at 0.5000 0.4576 0.7500; neighbours 2 Si at 2.29 Å, 2 Rb at 3.70 Å
Volume 276.1 Å³ per formula unit, formation energy −0.975 eV/atom

### NaYSnSiS2O12
Space group Cc (No. 9), 216 atoms in the conventional cell
Cell: a = 15.279 Å, b = 8.726 Å, c = 23.315 Å, β = 91.23 °
Na ×4 at 0.0365 0.8453 0.4911; neighbours 6 O at 2.31–2.96 Å
Na ×4 at 0.1824 0.3161 0.8222; neighbours 5 O at 2.23–2.53 Å
Na ×4 at 0.4098 0.0813 0.1591; neighbours 5 O at 2.30–2.45 Å
Y ×4 at 0.4976 0.5014 0.6423; neighbours 6 O at 2.12–2.31 Å
Y ×4 at 0.1562 0.5038 0.9696; neighbours 6 O at 2.07–2.29 Å
Y ×4 at 0.3388 0.9946 0.3102; neighbours 6 O at 2.12–2.33 Å
Si ×4 at 0.0126 0.7088 0.2499; neighbours 4 O at 1.60–1.66 Å
Si ×4 at 0.0136 0.6251 0.5797; neighbours 4 O at 1.59–1.64 Å
Si ×4 at 0.1826 0.1217 0.9180; neighbours 4 O at 1.58–1.65 Å
Sn ×4 at 0.0043 0.9914 0.3514; neighbours 6 O at 1.94–2.14 Å
Sn ×4 at 0.1578 0.4944 0.6809; neighbours 6 O at 1.94–2.14 Å
Sn ×4 at 0.3280 0.0108 0.0202; neighbours 6 O at 1.90–2.15 Å
S ×4 at 0.3531 0.6066 0.2497; neighbours 4 O at 1.45–1.49 Å
S ×4 at 0.1358 0.1631 0.2518; neighbours 4 O at 1.45–1.49 Å
S ×4 at 0.1801 0.2118 0.5841; neighbours 4 O at 1.45–1.50 Å
S ×4 at 0.2927 0.6475 0.5848; neighbours 4 O at 1.44–1.49 Å
S ×4 at 0.3462 0.7133 0.9172; neighbours 4 O at 1.44–1.49 Å
S ×4 at 0.4632 0.1762 0.9197; neighbours 4 O at 1.45–1.49 Å
O ×4 at 0.0338 0.8091 0.3082; neighbours 1 Si at 1.64 Å, 1 Sn at 1.94 Å, 1 Na at 2.53 Å
O ×4 at 0.3921 0.5167 0.2981; neighbours 1 S at 1.49 Å, 1 Sn at 2.11 Å
O ×4 at 0.0769 0.1452 0.3014; neighbours 1 S at 1.49 Å, 1 Sn at 2.11 Å
O ×4 at 0.4781 0.6951 0.6958; neighbours 1 Si at 1.60 Å, 1 Y at 2.12 Å, 1 Na at 2.36 Å
O ×4 at 0.1042 0.9250 0.7028; neighbours 1 S at 1.45 Å, 1 Y at 2.23 Å
O ×4 at 0.4169 0.3617 0.7063; neighbours 1 S at 1.45 Å, 1 Y at 2.31 Å
O ×4 at 0.2069 0.3124 0.6334; neighbours 1 S at 1.50 Å, 1 Sn at 2.08 Å
O ×4 at 0.0514 0.5309 0.6358; neighbours 1 Si at 1.64 Å, 1 Sn at 1.94 Å, 1 Na at 2.45 Å
O ×4 at 0.2253 0.6484 0.6302; neighbours 1 S at 1.49 Å, 1 Sn at 2.08 Å
O ×4 at 0.1844 0.7035 0.0310; neighbours 1 S at 1.45 Å, 1 Y at 2.29 Å
O ×4 at 0.2556 0.3944 0.0298; neighbours 1 S at 1.44 Å, 1 Y at 2.26 Å
O ×4 at 0.0601 0.4126 0.0211; neighbours 1 Si at 1.59 Å, 1 Y at 2.07 Å, 1 Na at 2.38 Å
O ×4 at 0.3563 0.8184 0.9669; neighbours 1 S at 1.48 Å, 1 Sn at 2.14 Å
O ×4 at 0.2228 0.0687 0.9806; neighbours 1 Si at 1.64 Å, 1 Sn at 1.90 Å, 1 Na at 2.96 Å
O ×4 at 0.4092 0.1621 0.9717; neighbours 1 S at 1.49 Å, 1 Sn at 2.15 Å
O ×4 at 0.3300 0.2069 0.3638; neighbours 1 S at 1.44 Å, 1 Y at 2.24 Å
O ×4 at 0.4423 0.9461 0.3794; neighbours 1 S at 1.45 Å, 1 Y at 2.27 Å
O ×4 at 0.2455 0.8998 0.3658; neighbours 1 Si at 1.58 Å, 1 Y at 2.12 Å, 1 Na at 2.34 Å
O ×4 at 0.4318 0.3682 0.4143; neighbours 1 S at 1.49 Å, 1 Sn at 2.14 Å, 1 Na at 2.38 Å
O ×4 at 0.4410 0.6734 0.3928; neighbours 1 S at 1.49 Å, 1 Sn at 2.10 Å
O ×4 at 0.0933 0.9836 0.4123; neighbours 1 Si at 1.65 Å, 1 Sn at 1.95 Å, 1 Na at 2.38 Å
O ×4 at 0.0924 0.1513 0.5927; neighbours 1 S at 1.46 Å, 1 Y at 2.28 Å
O ×4 at 0.0129 0.8072 0.5876; neighbours 1 Si at 1.60 Å, 1 Y at 2.14 Å, 1 Na at 2.31 Å
O ×4 at 0.3643 0.5464 0.6011; neighbours 1 S at 1.45 Å, 1 Y at 2.27 Å
O ×4 at 0.1118 0.3597 0.7390; neighbours 1 Si at 1.66 Å, 1 Sn at 1.94 Å, 1 Na at 2.23 Å
O ×4 at 0.1346 0.6713 0.7392; neighbours 1 S at 1.47 Å, 1 Sn at 2.09 Å
O ×4 at 0.2801 0.4890 0.7273; neighbours 1 S at 1.48 Å, 1 Sn at 2.14 Å
O ×4 at 0.2771 0.6029 0.9266; neighbours 1 S at 1.45 Å, 1 Y at 2.29 Å
O ×4 at 0.1531 0.2993 0.9201; neighbours 1 Si at 1.62 Å, 1 Y at 2.13 Å, 2 Na at 2.34–2.76 Å
O ×4 at 0.0559 0.6739 0.9348; neighbours 1 S at 1.45 Å, 1 Y at 2.27 Å
O ×4 at 0.2440 0.9145 0.0838; neighbours 1 S at 1.47 Å, 1 Sn at 2.15 Å
O ×4 at 0.3254 0.1926 0.0823; neighbours 1 S at 1.48 Å, 1 Sn at 2.15 Å, 1 Na at 2.39 Å
O ×4 at 0.4135 0.9420 0.0754; neighbours 1 Si at 1.64 Å, 1 Sn at 1.91 Å, 1 Na at 2.30 Å
O ×4 at 0.4429 0.0727 0.2583; neighbours 1 Si at 1.61 Å, 1 Y at 2.13 Å, 1 Na at 2.36 Å
O ×4 at 0.3178 0.7505 0.2719; neighbours 1 S at 1.47 Å, 1 Y at 2.33 Å, 1 Na at 2.47 Å
O ×4 at 0.2246 0.1151 0.2661; neighbours 1 S at 1.45 Å, 1 Y at 2.26 Å
Volume 259.0 Å³ per formula unit, formation energy −2.297 eV/atom